Relaxed crystal structures (computed, machine-learned potential, ±0.7 kcal/mol per atom)

Li4Fe7O2F14
Space group P1 (No. 1), 27 atoms in the conventional cell
Cell: a = 5.567 Å, b = 5.813 Å, c = 10.555 Å, α = 87.48 °, β = 86.12 °, γ = 65.15 °
Li ×1 at 0.8113 0.3653 0.5020; neighbours 1 O at 1.89 Å, 3 F at 1.91–2.23 Å
Li ×1 at 0.7056 0.1635 0.9997; neighbours 3 F at 1.91–2.03 Å, 1 O at 2.15 Å
Li ×1 at 0.2677 0.8617 0.0159; neighbours 3 F at 1.90–2.13 Å, 1 O at 1.99 Å
Li ×1 at 0.2096 0.6910 0.4778; neighbours 4 F at 1.85–2.10 Å
Fe ×1 at 0.9860 0.4797 0.9941; neighbours 1 O at 1.91 Å, 5 F at 2.06–2.22 Å
Fe ×1 at 0.2510 0.2947 0.7568; neighbours 4 F at 1.98–2.33 Å, 2 O at 1.99–2.15 Å, 1 Fe at 2.58 Å
Fe ×1 at 0.7133 0.6808 0.7463; neighbours 1 O at 1.90 Å, 5 F at 2.00–2.42 Å
Fe ×1 at 0.4954 0.0307 0.5026; neighbours 6 F at 1.98–2.14 Å
Fe ×1 at 0.2453 0.2574 0.2475; neighbours 6 F at 1.99–2.11 Å
Fe ×1 at 0.9667 0.0424 0.7512; neighbours 2 O at 1.98–2.07 Å, 4 F at 2.05–2.17 Å, 1 Fe at 2.58 Å
Fe ×1 at 0.7420 0.7570 0.2483; neighbours 6 F at 1.97–2.20 Å
O ×1 at 0.9234 0.3675 0.6672; neighbours 1 Li at 1.89 Å, 3 Fe at 1.90–1.99 Å
O ×1 at 0.0635 0.1686 0.9118; neighbours 3 Fe at 1.91–2.15 Å, 2 Li at 1.99–2.15 Å
F ×1 at 0.5909 0.6515 0.9260; neighbours 1 Li at 1.91 Å, 2 Fe at 2.00–2.16 Å
F ×1 at 0.5739 0.6867 0.4323; neighbours 2 Li at 1.93–2.04 Å, 2 Fe at 2.02–2.20 Å
F ×1 at 0.5991 0.0982 0.8295; neighbours 3 Fe at 1.98–2.42 Å, 1 Li at 2.03 Å
F ×1 at 0.1329 0.1392 0.4167; neighbours 1 Li at 1.91 Å, 2 Fe at 2.04–2.10 Å
F ×1 at 0.6166 0.1150 0.3274; neighbours 3 Fe at 2.04–2.10 Å
F ×1 at 0.0790 0.6709 0.8237; neighbours 4 Fe at 2.10–2.22 Å
F ×1 at 0.8640 0.8806 0.5931; neighbours 1 Li at 2.10 Å, 3 Fe at 2.14–2.27 Å
F ×1 at 0.3635 0.8995 0.6690; neighbours 4 Fe at 2.03–2.33 Å
F ×1 at 0.8718 0.3980 0.1755; neighbours 3 Fe at 2.07 Å
F ×1 at 0.3934 0.8947 0.1735; neighbours 1 Li at 1.90 Å, 2 Fe at 1.97–2.08 Å
F ×1 at 0.0817 0.6126 0.3363; neighbours 1 Li at 1.85 Å, 2 Fe at 1.99–2.11 Å
F ×1 at 0.9112 0.8246 0.0711; neighbours 2 Li at 1.96–2.13 Å, 2 Fe at 2.06–2.13 Å
F ×1 at 0.4269 0.3634 0.5746; neighbours 2 Fe at 1.98–2.20 Å, 2 Li at 2.05–2.23 Å
F ×1 at 0.3645 0.3547 0.0799; neighbours 1 Li at 1.91 Å, 2 Fe at 1.99–2.17 Å
Volume 309.2 Å³ per formula unit, formation energy -1495 kcal/mol

LiFe4OF7
Space group P2_1 (No. 4), 26 atoms in the conventional cell
Cell: a = 7.874 Å, b = 4.942 Å, c = 7.917 Å, β = 106.40 °
Li ×2 at 0.3247 0.9957 0.9542; neighbours 4 F at 1.85–2.22 Å, 1 O at 1.89 Å
Fe ×2 at 0.0467 0.9616 0.6777; neighbours 1 O at 1.95 Å, 5 F at 2.02–2.16 Å
Fe ×2 at 0.3895 0.5178 0.7753; neighbours 1 O at 1.91 Å, 5 F at 2.06–2.29 Å
Fe ×2 at 0.6896 0.5013 0.5764; neighbours 6 F at 2.02–2.12 Å
Fe ×2 at 0.1823 0.5170 0.0449; neighbours 1 O at 1.94 Å, 5 F at 2.07–2.26 Å
O ×2 at 0.1980 0.6967 0.8316; neighbours 1 Li at 1.89 Å, 3 Fe at 1.91–1.95 Å
F ×2 at 0.8067 0.8250 0.7200; neighbours 3 Fe at 2.03–2.12 Å
F ×2 at 0.5685 0.8211 0.9620; neighbours 2 Li at 1.85–2.09 Å, 3 Fe at 2.20–2.29 Å
F ×2 at 0.0822 0.7925 0.4434; neighbours 3 Fe at 2.02–2.12 Å
F ×2 at 0.3569 0.8529 0.1909; neighbours 1 Li at 1.95 Å, 3 Fe at 2.10–2.26 Å
F ×2 at 0.9435 0.6642 0.0777; neighbours 3 Fe at 2.10–2.16 Å, 1 Li at 2.22 Å
F ×2 at 0.4446 0.6842 0.5580; neighbours 3 Fe at 2.02–2.10 Å
F ×2 at 0.7180 0.6621 0.3438; neighbours 3 Fe at 2.06–2.15 Å
Volume 147.8 Å³ per formula unit, formation energy -703 kcal/mol

Li4FeOF5
Space group Cm (No. 8), 66 atoms in the conventional cell
Cell: a = 5.683 Å, b = 9.830 Å, c = 12.739 Å, β = 90.12 °
Li ×4 at 0.8285 0.1612 0.6456; neighbours 5 F at 1.84–2.15 Å
Li ×4 at 0.8286 0.1628 0.9482; neighbours 4 F at 1.76–1.99 Å
Li ×2 at 0.6869 0.0000 0.4858; neighbours 5 F at 1.85–2.35 Å
Li ×2 at 0.3318 0.0000 0.3451; neighbours 4 F at 1.75–1.82 Å
Li ×2 at 0.3447 0.0000 0.6401; neighbours 5 F at 1.82–2.32 Å
Li ×2 at 0.3383 0.0000 0.9561; neighbours 4 F at 1.76–2.03 Å, 1 O at 2.32 Å
Li ×4 at 0.6578 0.6759 0.4862; neighbours 5 F at 1.84–2.37 Å
Li ×4 at 0.1695 0.1650 0.7868; neighbours 4 F at 1.80–1.83 Å
Fe ×2 at 0.6671 0.0000 0.1580; neighbours 2 F at 1.85–2.07 Å, 3 O at 1.89–1.91 Å
Fe ×4 at 0.6653 0.6674 0.1564; neighbours 2 F at 1.85–2.03 Å, 3 O at 1.90–1.92 Å
O ×4 at 0.8324 0.1662 0.1469; neighbours 3 Fe at 1.89 Å
O ×2 at 0.3333 0.0000 0.1381; neighbours 3 Fe at 1.91 Å, 1 Li at 2.32 Å
F ×4 at 0.3348 0.6677 0.4892; neighbours 4 Li at 1.84–1.99 Å
F ×4 at 0.3593 0.6910 0.8124; neighbours 4 Li at 1.76–2.15 Å
F ×2 at 0.6379 0.0000 0.3028; neighbours 2 Li at 1.82–2.35 Å, 1 Fe at 1.85 Å
F ×2 at 0.6648 0.0000 0.6386; neighbours 4 Li at 1.82–1.95 Å
F ×2 at 0.6720 0.0000 0.9959; neighbours 3 Li at 1.93–1.96 Å, 1 Fe at 2.07 Å
F ×2 at 0.3309 0.0000 0.4826; neighbours 5 Li at 1.75–2.02 Å
F ×2 at 0.2843 0.0000 0.8201; neighbours 4 Li at 1.76–2.32 Å
F ×4 at 0.1799 0.1529 0.3014; neighbours 2 Li at 1.82–2.37 Å, 1 Fe at 1.85 Å
F ×4 at 0.1693 0.1643 0.6431; neighbours 5 Li at 1.83–2.00 Å
F ×4 at 0.6613 0.6711 0.9967; neighbours 3 Li at 1.99–2.03 Å, 1 Fe at 2.03 Å
Volume 118.6 Å³ per formula unit, formation energy -716 kcal/mol

Li5Fe7O3F13
Space group Cm (No. 8), 56 atoms in the conventional cell
Cell: a = 10.454 Å, b = 6.048 Å, c = 10.504 Å, β = 109.70 °
Li ×2 at 0.5037 0.5000 0.0101; neighbours 4 F at 1.91–2.06 Å
Li ×2 at 0.6067 0.5000 0.3640; neighbours 3 F at 1.92 Å, 1 O at 1.94 Å
Li ×2 at 0.1061 0.5000 0.8732; neighbours 3 F at 1.92–1.95 Å, 1 O at 1.96 Å
Li ×2 at 0.5223 0.0000 0.4988; neighbours 3 F at 1.94–1.96 Å, 1 O at 1.97 Å
Li ×2 at 0.5629 0.0000 0.1895; neighbours 6 F at 2.00–2.08 Å
Fe ×2 at 0.8259 0.5000 0.9344; neighbours 1 O at 1.92 Å, 5 F at 2.08–2.17 Å
Fe ×2 at 0.5635 0.5000 0.6869; neighbours 6 F at 2.05–2.09 Å
Fe ×4 at 0.8141 0.7502 0.6852; neighbours 2 O at 1.95 Å, 4 F at 2.18–2.25 Å
Fe ×4 at 0.3178 0.2620 0.1955; neighbours 1 O at 1.92 Å, 5 F at 2.10–2.16 Å
Fe ×2 at 0.8052 0.0000 0.4342; neighbours 2 O at 1.95 Å, 4 F at 2.17–2.25 Å
O ×2 at 0.9072 0.5000 0.7958; neighbours 3 Fe at 1.92–1.96 Å, 1 Li at 1.96 Å
O ×2 at 0.7226 0.0000 0.5753; neighbours 3 Fe at 1.95 Å, 1 Li at 1.97 Å
O ×2 at 0.9106 0.0000 0.3114; neighbours 3 Fe at 1.92–1.96 Å, 1 Li at 1.94 Å
F ×2 at 0.6785 0.5000 0.5601; neighbours 1 Li at 1.94 Å, 3 Fe at 2.07–2.18 Å
F ×4 at 0.9507 0.2474 0.5673; neighbours 1 Li at 1.94 Å, 3 Fe at 2.05–2.25 Å
F ×4 at 0.1811 0.2406 0.8142; neighbours 1 Li at 1.95 Å, 3 Fe at 2.08–2.25 Å
F ×2 at 0.2127 0.0000 0.0694; neighbours 1 Li at 2.06 Å, 3 Fe at 2.12 Å
F ×2 at 0.4388 0.0000 0.3011; neighbours 2 Li at 1.96–2.02 Å, 2 Fe at 2.10 Å
F ×2 at 0.9506 0.0000 0.8177; neighbours 1 Li at 1.91 Å, 3 Fe at 2.09–2.22 Å
F ×4 at 0.4368 0.2390 0.0681; neighbours 2 Li at 1.91–2.08 Å, 2 Fe at 2.08–2.12 Å
F ×4 at 0.6762 0.2441 0.3000; neighbours 2 Li at 1.92–2.00 Å, 2 Fe at 2.12–2.17 Å
F ×2 at 0.6789 0.0000 0.0676; neighbours 2 Li at 1.92–2.04 Å, 2 Fe at 2.16 Å
Volume 312.6 Å³ per formula unit, formation energy -1567 kcal/mol

Li6FeO5F
Space group P1 (No. 1), 13 atoms in the conventional cell
Cell: a = 5.421 Å, b = 5.479 Å, c = 5.505 Å, α = 61.79 °, β = 60.53 °, γ = 62.08 °
Li ×1 at 0.3080 0.9426 0.5337; neighbours 3 O at 1.88–2.00 Å, 1 F at 1.91 Å
Li ×1 at 0.4836 0.2538 0.9148; neighbours 1 F at 1.82 Å, 3 O at 1.91–1.95 Å
Li ×1 at 0.0889 0.4907 0.6906; neighbours 4 O at 1.89–2.31 Å, 1 F at 1.92 Å
Li ×1 at 0.9244 0.5278 0.2960; neighbours 4 O at 1.93–2.18 Å, 1 F at 2.07 Å
Li ×1 at 0.4828 0.7349 0.0823; neighbours 4 O at 1.89–1.98 Å
Li ×1 at 0.7432 0.0707 0.5162; neighbours 4 O at 1.93–1.98 Å
Fe ×1 at 0.9644 0.0376 0.0120; neighbours 5 O at 1.73–1.86 Å, 1 F at 2.35 Å
O ×1 at 0.6423 0.9113 0.1902; neighbours 1 Fe at 1.82 Å, 4 Li at 1.88–1.97 Å
O ×1 at 0.0782 0.7887 0.3301; neighbours 1 Fe at 1.82 Å, 4 Li at 1.89–2.07 Å
O ×1 at 0.7926 0.3496 0.1141; neighbours 1 Fe at 1.73 Å, 4 Li at 1.98–2.18 Å
O ×1 at 0.8961 0.2119 0.6623; neighbours 1 Fe at 1.84 Å, 5 Li at 1.93–2.31 Å
O ×1 at 0.3425 0.0807 0.7888; neighbours 1 Fe at 1.86 Å, 5 Li at 1.93–1.99 Å
F ×1 at 0.2182 0.6172 0.8684; neighbours 4 Li at 1.82–2.07 Å, 1 Fe at 2.35 Å
Volume 119.4 Å³ per formula unit, formation energy -599 kcal/mol

Li9Fe3O2F14
Space group P-1 (No. 2), 28 atoms in the conventional cell
Cell: a = 5.770 Å, b = 5.847 Å, c = 10.035 Å, α = 91.10 °, β = 105.89 °, γ = 119.38 °
Li ×2 at 0.9691 0.2323 0.7409; neighbours 6 F at 1.87–2.13 Å
Li ×1 at 0.0000 0.5000 0.0000; neighbours 4 F at 1.99–2.03 Å, 2 O at 2.07 Å
Li ×2 at 0.6375 0.5926 0.6919; neighbours 3 F at 1.86–1.96 Å, 1 O at 1.97 Å
Li ×2 at 0.3783 0.9210 0.8079; neighbours 4 F at 1.86–1.90 Å
Li ×1 at 0.5000 0.0000 0.5000; neighbours 6 F at 1.94–2.07 Å
Li ×1 at 0.0000 0.0000 0.5000; neighbours 6 F at 1.95–2.05 Å
Fe ×1 at 0.5000 0.5000 0.0000; neighbours 2 O at 1.88 Å, 4 F at 1.99–2.06 Å
Fe ×1 at 0.0000 0.0000 0.0000; neighbours 2 O at 1.88 Å, 4 F at 2.00–2.05 Å
Fe ×1 at 0.0000 0.5000 0.5000; neighbours 6 F at 1.92 Å
O ×2 at 0.2459 0.3508 0.1012; neighbours 2 Fe at 1.88 Å, 2 Li at 1.97–2.07 Å
F ×2 at 0.2469 0.1278 0.8723; neighbours 2 Li at 1.90–2.13 Å, 2 Fe at 2.05 Å
F ×2 at 0.7575 0.3991 0.1225; neighbours 3 Li at 1.88–2.09 Å, 1 Fe at 1.99 Å
F ×2 at 0.2314 0.8704 0.1214; neighbours 3 Li at 1.86–2.03 Å, 1 Fe at 2.00 Å
F ×2 at 0.7656 0.3811 0.6187; neighbours 1 Fe at 1.93 Å, 3 Li at 1.94–2.07 Å
F ×2 at 0.7671 0.1458 0.3878; neighbours 3 Li at 1.86–2.03 Å, 1 Fe at 1.93 Å
F ×2 at 0.2254 0.3783 0.6177; neighbours 1 Fe at 1.92 Å, 3 Li at 1.96–2.06 Å
F ×2 at 0.7568 0.9043 0.6169; neighbours 4 Li at 1.86–1.95 Å
Volume 279.0 Å³ per formula unit, formation energy -1830 kcal/mol

Li4Fe7O2F14
Space group P-1 (No. 2), 27 atoms in the conventional cell
Cell: a = 5.957 Å, b = 6.026 Å, c = 10.442 Å, α = 92.70 °, β = 104.79 °, γ = 118.16 °
Li ×2 at 0.3645 0.8862 0.8134; neighbours 3 F at 1.91–1.96 Å, 1 O at 2.00 Å
Li ×2 at 0.6254 0.5801 0.6809; neighbours 4 F at 1.89–1.91 Å
Fe ×1 at 0.0000 0.0000 0.0000; neighbours 6 F at 2.02–2.09 Å
Fe ×2 at 0.0220 0.2491 0.7471; neighbours 1 O at 1.95 Å, 5 F at 1.98–2.26 Å
Fe ×1 at 0.0000 0.5000 0.0000; neighbours 2 O at 1.95 Å, 4 F at 2.20 Å
Fe ×1 at 0.5000 0.5000 0.0000; neighbours 2 O at 1.95 Å, 4 F at 2.19–2.24 Å
Fe ×1 at 0.0000 0.5000 0.5000; neighbours 6 F at 2.00–2.10 Å
Fe ×1 at 0.5000 0.0000 0.5000; neighbours 6 F at 2.00–2.12 Å
O ×2 at 0.7713 0.4386 0.1140; neighbours 3 Fe at 1.95 Å, 1 Li at 2.00 Å
F ×2 at 0.2437 0.1010 0.8762; neighbours 1 Li at 1.91 Å, 3 Fe at 2.09–2.24 Å
F ×2 at 0.7567 0.1048 0.8798; neighbours 1 Li at 1.96 Å, 3 Fe at 2.02–2.26 Å
F ×2 at 0.2406 0.3583 0.1269; neighbours 1 Li at 1.91 Å, 3 Fe at 2.08–2.20 Å
F ×2 at 0.7529 0.5995 0.3827; neighbours 1 Li at 1.89 Å, 2 Fe at 2.00–2.09 Å
F ×2 at 0.2438 0.6306 0.3749; neighbours 1 Li at 1.91 Å, 3 Fe at 2.10–2.19 Å
F ×2 at 0.2398 0.0931 0.3681; neighbours 1 Li at 1.90 Å, 2 Fe at 1.98–2.10 Å
F ×2 at 0.7259 0.1362 0.3795; neighbours 1 Li at 1.93 Å, 2 Fe at 2.00–2.09 Å
Volume 313.3 Å³ per formula unit, formation energy -1527 kcal/mol

Li3Fe5OF11
Space group P1 (No. 1), 20 atoms in the conventional cell
Cell: a = 5.186 Å, b = 5.514 Å, c = 9.014 Å, α = 74.04 °, β = 89.42 °, γ = 62.52 °
Li ×1 at 0.2106 0.5720 0.0570; neighbours 6 F at 1.94–2.26 Å
Li ×1 at 0.7117 0.5627 0.5757; neighbours 5 F at 1.94–2.31 Å, 1 O at 2.22 Å
Li ×1 at 0.7876 0.4158 0.9270; neighbours 6 F at 1.91–2.34 Å
Fe ×1 at 0.5166 0.9523 0.1709; neighbours 6 F at 1.98–2.12 Å
Fe ×1 at 0.0371 0.9638 0.6679; neighbours 1 O at 1.95 Å, 5 F at 2.03–2.19 Å
Fe ×1 at 0.9718 0.0753 0.3278; neighbours 1 O at 1.90 Å, 5 F at 2.07–2.21 Å
Fe ×1 at 0.2559 0.4366 0.4293; neighbours 1 O at 1.90 Å, 5 F at 2.10–2.19 Å
Fe ×1 at 0.4829 0.0371 0.8304; neighbours 6 F at 1.98–2.12 Å
O ×1 at 0.0362 0.2353 0.4763; neighbours 3 Fe at 1.90–1.95 Å, 1 Li at 2.22 Å
F ×1 at 0.4930 0.7327 0.7291; neighbours 2 Li at 1.94–2.11 Å, 2 Fe at 2.09 Å
F ×1 at 0.9714 0.7728 0.2189; neighbours 3 Fe at 2.09–2.19 Å, 1 Li at 2.12 Å
F ×1 at 0.4302 0.7257 0.3737; neighbours 1 Li at 2.05 Å, 3 Fe at 2.08–2.21 Å
F ×1 at 0.0669 0.2622 0.1169; neighbours 2 Li at 1.97–2.10 Å, 2 Fe at 2.07–2.12 Å
F ×1 at 0.5327 0.2511 0.9736; neighbours 2 Li at 1.91–2.11 Å, 2 Fe at 2.06–2.10 Å
F ×1 at 0.4742 0.7406 0.0354; neighbours 2 Li at 1.96–2.25 Å, 2 Fe at 1.98–2.12 Å
F ×1 at 0.9533 0.7508 0.5286; neighbours 1 Li at 1.94 Å, 3 Fe at 2.11–2.20 Å
F ×1 at 0.9310 0.7737 0.8678; neighbours 2 Li at 1.94–2.34 Å, 2 Fe at 2.03–2.06 Å
F ×1 at 0.5652 0.2580 0.6285; neighbours 3 Fe at 2.06–2.19 Å, 1 Li at 2.09 Å
F ×1 at 0.5222 0.2412 0.2728; neighbours 3 Fe at 2.06–2.12 Å, 1 Li at 2.26 Å
F ×1 at 0.0496 0.2404 0.7922; neighbours 2 Li at 1.91–2.31 Å, 2 Fe at 1.98–2.15 Å
Volume 217.8 Å³ per formula unit, formation energy -1162 kcal/mol